# SnSiN2 polymorphs (computed, from a machine-learned potential, ±7 meV/atom)

A) Pbca, 51.0 Å³ per formula unit, relative energy 49 meV/atom
   Si: 4 N at 1.72–1.76 Å
   Si: 4 N at 1.74–1.77 Å
   Sn: 3 N at 2.25–2.30 Å
   Sn: 4 N at 2.24–2.75 Å
   N: 2 Si at 1.72 Å, 2 Sn at 2.25–2.75 Å
   N: 2 Si at 1.74–1.77 Å, 2 Sn at 2.27–2.45 Å
   N: 2 Si at 1.76 Å, 2 Sn at 2.29 Å
   N: 2 Si at 1.74–1.76 Å, 1 Sn at 2.24 Å
B) Ima2, 49.7 Å³ per formula unit, relative energy 0 meV/atom
   Si: 4 N at 1.72–1.79 Å
   Sn: 5 N at 2.26–2.92 Å
   N: 2 Si at 1.72–1.75 Å, 3 Sn at 2.29–2.92 Å
   N: 2 Si at 1.79 Å, 2 Sn at 2.26 Å

# Bond lengths by coordination number

| bond | neighbours | average length, median (Å) | average length, middle 80% (Å) | crystals | example |
| --- | --- | --- | --- | --- | --- |
| Sn(IV)–N | 4 | 2.07 | 2.05–2.11 | 21 | CdSnN2 |

# Crystal structures (±0.05 eV/atom)

### Sn2N2O
Space group P1 (No. 1), 40 atoms in the conventional cell
Cell: a = 8.642 Å, b = 9.007 Å, c = 9.017 Å, α = 105.57 °, β = 107.51 °, γ = 105.96 °
Sn ×1 at 0.9995 0.5232 0.0558; neighbours 3 O at 1.98–2.32 Å, 2 N at 2.00–2.03 Å
Sn ×1 at 0.9715 0.8705 0.3049; neighbours 3 N at 1.98–2.07 Å, 1 O at 2.07 Å
Sn ×1 at 0.4597 0.6689 0.1794; neighbours 6 N at 2.10–2.38 Å
Sn ×1 at 0.3065 0.0551 0.6958; neighbours 3 N at 1.99–2.10 Å, 1 O at 2.05 Å
Sn ×1 at 0.7702 0.1185 0.8553; neighbours 3 N at 1.99–2.07 Å, 2 O at 2.09–2.16 Å
Sn ×1 at 0.2589 0.7028 0.5024; neighbours 2 O at 2.00–2.07 Å, 3 N at 2.03–2.23 Å
Sn ×1 at 0.7563 0.8240 0.5882; neighbours 1 O at 2.04 Å, 4 N at 2.05–2.16 Å
Sn ×1 at 0.7015 0.7225 0.9086; neighbours 1 O at 1.98 Å, 3 N at 1.99–2.05 Å
Sn ×1 at 0.4705 0.4764 0.4446; neighbours 3 N at 2.06–2.15 Å, 3 O at 2.16–2.21 Å
Sn ×1 at 0.4796 0.9738 0.0263; neighbours 5 N at 2.04–2.32 Å
Sn ×1 at 0.2332 0.2625 0.0131; neighbours 4 N at 2.00–2.49 Å, 1 O at 2.19 Å
Sn ×1 at 0.9950 0.3065 0.3262; neighbours 3 N at 2.04–2.22 Å, 3 O at 2.18–2.30 Å
Sn ×1 at 0.3047 0.0449 0.2786; neighbours 3 N at 2.04–2.18 Å, 2 O at 2.07–2.13 Å
Sn ×1 at 0.7739 0.4206 0.6375; neighbours 1 N at 2.02 Å, 4 O at 2.05–2.11 Å
Sn ×1 at 0.7207 0.0621 0.4033; neighbours 5 N at 1.97–2.60 Å, 1 O at 2.80 Å
Sn ×1 at 0.2194 0.4584 0.7482; neighbours 5 N at 2.09–2.40 Å
N ×1 at 0.9203 0.7174 0.0741; neighbours 3 Sn at 2.00–2.05 Å
N ×1 at 0.5329 0.0724 0.8595; neighbours 3 Sn at 1.99–2.04 Å
N ×1 at 0.2765 0.0579 0.0504; neighbours 3 Sn at 2.04–2.14 Å
N ×1 at 0.2340 0.9209 0.4391; neighbours 4 Sn at 2.07–2.23 Å
N ×1 at 0.4790 0.7165 0.4587; neighbours 4 Sn at 2.03–2.38 Å
N ×1 at 0.4577 0.9111 0.2361; neighbours 4 Sn at 2.07–2.16 Å
N ×1 at 0.7971 0.0720 0.6365; neighbours 3 Sn at 1.97–2.06 Å
N ×1 at 0.2349 0.2416 0.7810; neighbours 3 Sn at 1.99–2.09 Å
N ×1 at 0.4745 0.7045 0.9444; neighbours 4 Sn at 2.05–2.40 Å
N ×1 at 0.7483 0.1238 0.2101; neighbours 3 Sn at 2.02–2.17 Å
N ×1 at 0.4512 0.4418 0.2038; neighbours 3 Sn at 2.00–2.10 Å
N ×1 at 0.9573 0.3660 0.5647; neighbours 4 Sn at 2.02–2.60 Å
N ×1 at 0.8148 0.9017 0.8414; neighbours 3 Sn at 1.99–2.07 Å
N ×1 at 0.2527 0.4628 0.5156; neighbours 4 Sn at 2.13–2.21 Å
N ×1 at 0.7560 0.8276 0.3498; neighbours 4 Sn at 1.98–2.32 Å
N ×1 at 0.1980 0.5202 0.9864; neighbours 4 Sn at 2.00–2.49 Å
O ×1 at 0.0043 0.2698 0.0670; neighbours 4 Sn at 2.09–2.32 Å
O ×1 at 0.5227 0.2568 0.4502; neighbours 4 Sn at 2.07–2.80 Å
O ×1 at 0.7949 0.3609 0.8454; neighbours 3 Sn at 1.98–2.16 Å
O ×1 at 0.0914 0.1056 0.3079; neighbours 3 Sn at 2.07–2.18 Å
O ×1 at 0.1936 0.8167 0.6829; neighbours 2 Sn at 2.00–2.05 Å
O ×1 at 0.7546 0.5880 0.5246; neighbours 3 Sn at 2.04–2.18 Å
O ×1 at 0.0293 0.5425 0.2927; neighbours 3 Sn at 2.03–2.18 Å
O ×1 at 0.6029 0.5113 0.7097; neighbours 3 Sn at 1.98–2.21 Å
Volume 74.3 Å³ per formula unit, formation energy -0.154 eV/atom

### Eu3Re
Space group Fm-3m (No. 225), 16 atoms in the conventional cell
Cell: a = 7.519 Å
Eu ×8 at 0.2500 0.7500 0.2500; neighbours 10 Eu at 3.26–3.76 Å, 4 Re at 3.26 Å
Eu ×4 at 0.0000 0.0000 0.0000; neighbours 8 Eu at 3.26 Å, 6 Re at 3.76 Å
Re ×4 at 0.5000 0.0000 0.0000; neighbours 14 Eu at 3.26–3.76 Å
Volume 106.3 Å³ per formula unit, formation energy 0.762 eV/atom
Same arrangement of atoms: NaTc3, Yb3Nd, Na3Co, CaAg3

# NaASnP2SO12 (Cc), A = Al, Ga and In (±0.03 eV per atom)

compound,a (Å),b (Å),c (Å),β (°),volume per formula unit (Å³),A–O distance (Å),energy of formation (eV per formula unit)
NaAlSnP2SO12,14.605,8.413,8.815,124.4,223.4,1.81,-42.97
NaGaSnP2SO12,14.725,8.496,8.856,124.6,228.0,1.86,-39.70
NaInSnP2SO12,15.042,8.652,8.972,124.4,240.8,2.02,-38.98

# Crystal structure (±0.05 eV per atom)

### NaSn5
Space group P-42_1m (No. 113), 12 atoms in the conventional cell
Cell: a = 6.273 Å, c = 8.796 Å
Na ×2 at 0.0000 0.5000 0.7926
Sn ×4 at 0.8427 0.3427 0.1818
Sn ×4 at 0.7539 0.2539 0.4975
Sn ×2 at 0.0000 0.0000 0.0000
Volume 173.1 Å³ per formula unit, formation energy -0.48 eV per formula unit

# Na2SnO6 polymorphs (±7 meV/atom)

A) P-1, 105.7 Å³ per formula unit, relative energy 37 meV/atom
   Na: 8 O at 2.26–2.77 Å
   Sn: 6 O at 2.04–2.10 Å
   O: 1 O at 1.47 Å, 1 Sn at 2.06 Å, 3 Na at 2.30–2.77 Å
   O: 1 O at 1.47 Å, 1 Sn at 2.04 Å, 2 Na at 2.26–2.42 Å
   O: 1 O at 1.49 Å, 1 Sn at 2.10 Å, 3 Na at 2.41–2.59 Å

B) C2/m, 109.7 Å³ per formula unit, relative energy 0 meV/atom
   Na: 8 O at 2.42–2.71 Å
   Sn: 8 O at 2.04–2.89 Å
   O: 2 Sn at 2.04 Å, 3 Na at 2.42–2.71 Å
   O: 1 O at 1.33 Å, 1 Sn at 2.17 Å, 2 Na at 2.53 Å
   O: 1 O at 1.33 Å, 3 Na at 2.52–2.64 Å, 1 Sn at 2.89 Å